# Relaxed crystal structures (computed, machine-learned potential, ±5 kJ/mol per atom)

### C2H10F6N4O2Si
Space group Pbca (No. 61), 100 atoms in the conventional cell
Cell: a = 8.151 Å, b = 11.892 Å, c = 9.004 Å
Si ×4 at 0.5000 0.5000 0.0000
H ×8 at 0.0905 0.3261 0.2409
H ×8 at 0.2486 0.3461 0.1138
H ×8 at 0.1701 0.4048 0.8718
H ×8 at 0.9650 0.4000 0.8208
H ×8 at 0.7860 0.3735 0.0063
C ×8 at 0.0160 0.3519 0.0337
N ×8 at 0.1288 0.3297 0.1342
N ×8 at 0.0525 0.3854 0.8982
O ×8 at 0.8638 0.3373 0.0756
F ×8 at 0.4745 0.3760 0.0868
F ×8 at 0.6202 0.5451 0.1399
F ×8 at 0.6674 0.4485 0.9112
Volume 218.2 Å³ per formula unit, formation energy −3265 kJ/mol

### Na2Fe2O5
Space group Pnma (No. 62), 36 atoms in the conventional cell
Cell: a = 5.264 Å, b = 14.388 Å, c = 5.364 Å
Na ×8 at 0.0089 0.8930 0.0230
Fe ×4 at 0.5000 0.0000 0.0000
Fe ×4 at 0.4521 0.2500 0.0737
O ×8 at 0.4848 0.8589 0.0479
O ×4 at 0.1102 0.2500 0.1243
O ×8 at 0.2528 0.4900 0.2425
Volume 101.6 Å³ per formula unit, formation energy −1295 kJ/mol

### W3Se2ClO8
Space group Pm (No. 6), 28 atoms in the conventional cell
Cell: a = 5.205 Å, b = 11.125 Å, c = 8.260 Å, β = 92.47 °
W ×2 at 0.4370 0.7372 0.0218
W ×2 at 0.0024 0.7349 0.9810
W ×1 at 0.7969 0.5000 0.2452
W ×1 at 0.2512 0.0000 0.7632
Se ×2 at 0.7633 0.7985 0.3469
Se ×2 at 0.2702 0.7096 0.6353
Cl ×1 at 0.3201 0.5000 0.2946
Cl ×1 at 0.7435 0.0000 0.7873
O ×2 at 0.2398 0.8741 0.9385
O ×2 at 0.2600 0.8586 0.5946
O ×2 at 0.8423 0.3454 0.3944
O ×2 at 0.4610 0.7809 0.2553
O ×2 at 0.4969 0.3033 0.7900
O ×2 at 0.0026 0.3048 0.7516
O ×2 at 0.7429 0.6230 0.0641
O ×2 at 0.9282 0.8358 0.1816
Volume 239.0 Å³ per formula unit, formation energy −1293 kJ/mol

### InNb3N6
Space group P2_1 (No. 4), 20 atoms in the conventional cell
Cell: a = 5.187 Å, b = 5.452 Å, c = 8.212 Å, β = 90.72 °
Nb ×2 at 0.7921 0.5624 0.9821
Nb ×2 at 0.2413 0.9791 0.4817
Nb ×2 at 0.2796 0.5067 0.7740
In ×2 at 0.2537 0.5075 0.2588
N ×2 at 0.5762 0.6965 0.3715
N ×2 at 0.0914 0.7974 0.8530
N ×2 at 0.3615 0.1294 0.2771
N ×2 at 0.9857 0.2886 0.8440
N ×2 at 0.4328 0.4109 0.9914
N ×2 at 0.9026 0.1215 0.4724
Volume 116.1 Å³ per formula unit, formation energy −484 kJ/mol